Reactions of solids, 0 K (computed)

2 GaI3 + Sc2O3 = Ga2O3 + 2 ScI3   65 ± 5 kcal/mol
3 Li2S + Gd2O3 = 3 Li2O + Gd2S3   53 ± 7 kcal/mol
3 Rb2Te + 2 ScCl3 = 6 RbCl + Sc2Te3   -92 ± 12 kcal/mol
Na2Te + BaI2 = 2 NaI + BaTe   -13 ± 4 kcal/mol
Y2Se3 + Nd2S3 = Y2S3 + Nd2Se3   -3 ± 7 kcal/mol
4 NdBr3 + 3 ZrF4 = 4 NdF3 + 3 ZrBr4   56 ± 5 kcal/mol
3 K2Se + Nd2Te3 = 3 K2Te + Nd2Se3   -36 ± 10 kcal/mol
3 Na2Se + 2 GaF3 = 6 NaF + Ga2Se3   -106 ± 12 kcal/mol
3 NaF + Ag3N = Na3N + 3 AgF   210 ± 8 kcal/mol
3 AgI + LaCl3 = 3 AgCl + LaI3   49 ± 1.7 kcal/mol

* * *

6 NaF + Ga2Se3 → 3 Na2Se + 2 GaF3   106 ± 12 kcal/mol
3 Rb2O + 2 GaBr3 → 6 RbBr + Ga2O3   -409 ± 7 kcal/mol
Ga2O3 + Sc2S3 → Ga2S3 + Sc2O3   -42 ± 5 kcal/mol
ZrCl4 + HfF4 → ZrF4 + HfCl4   2 ± 1.7 kcal/mol
2 CdCl2 + ZrSe2 → 2 CdSe + ZrCl4   -12 ± 6 kcal/mol
3 CdTe + 2 AlN → Cd3N2 + Al2Te3   213 ± 8 kcal/mol

* * *

Cs2Se + BaTe = Cs2Te + BaSe
Formation energies (kcal/mol): Cs2Se -89; BaTe -97; Cs2Te -85; BaSe -110.
ΔE = 1×(-85) + 1×(-110) − 1×(-89) − 1×(-97) = -9 ± 3 kcal/mol

MgTe + BaO = MgO + BaTe
Formation energies (kcal/mol): MgTe -50; BaO -132; MgO -144; BaTe -97.
ΔE = 1×(-144) + 1×(-97) − 1×(-50) − 1×(-132) = -59 ± 3 kcal/mol

K2Te + SrCl2 = 2 KCl + SrTe
Formation energies (kcal/mol): K2Te -82.0; SrCl2 -200.2; KCl -104.4; SrTe -93.2.
ΔE = 2×(-104.4) + 1×(-93.2) − 1×(-82.0) − 1×(-200.2) ≈ -20 ± 4 kcal/mol

2 Na3N + 3 BeCl2 = 6 NaCl + Be3N2
Formation energies (kcal/mol): Na3N 18.87; BeCl2 -119.70; NaCl -98.66; Be3N2 -143.64.
ΔE = 6×(-98.66) + 1×(-143.64) − 2×(18.87) − 3×(-119.70) ≈ -414 ± 13 kcal/mol

K2Se + 2 RbF = 2 KF + Rb2Se
Formation energies (kcal/mol): K2Se -89; RbF -133; KF -136; Rb2Se -86.
ΔE = 2×(-136) + 1×(-86) − 1×(-89) − 2×(-133) = -3 ± 5 kcal/mol

K2Te + BaF2 = 2 KF + BaTe
Formation energies (kcal/mol): K2Te -82.0; BaF2 -290.1; KF -135.8; BaTe -96.9.
ΔE = 2×(-135.8) + 1×(-96.9) − 1×(-82.0) − 1×(-290.1) ≈ 4 ± 4 kcal/mol

3 Li2S + 2 NdCl3 = 6 LiCl + Nd2S3
Formation energies (kcal/mol): Li2S -106.86; NdCl3 -248.00; LiCl -98.00; Nd2S3 -279.20.
ΔE = 6×(-98.00) + 1×(-279.20) − 3×(-106.86) − 2×(-248.00) ≈ -51 ± 9 kcal/mol

3 ZnF2 + 2 AlBr3 = 3 ZnBr2 + 2 AlF3
Formation energies (kcal/mol): ZnF2 -185; AlBr3 -119; ZnBr2 -77; AlF3 -362.
ΔE = 3×(-77) + 2×(-362) − 3×(-185) − 2×(-119) = -162 ± 3 kcal/mol